Relaxed crystal structure (computed, from a machine-learned potential, ±0.03 eV/atom)

### MgPm2S4
Space group Pnma (No. 62), 28 atoms in the conventional cell
Cell: a = 12.825 Å, b = 3.907 Å, c = 13.538 Å
Pm ×4 at 0.6217 0.7500 0.0746; neighbours 6 S at 2.73–2.85 Å
Pm ×4 at 0.6329 0.7500 0.7070; neighbours 6 S at 2.69–2.90 Å
Mg ×4 at 0.6087 0.2500 0.4569; neighbours 5 S at 2.52–2.64 Å
S ×4 at 0.5039 0.2500 0.6147; neighbours 3 Mg at 2.52–2.62 Å, 2 Pm at 2.85 Å
S ×4 at 0.5242 0.7500 0.8853; neighbours 4 Pm at 2.76–2.85 Å
S ×4 at 0.7295 0.7500 0.2485; neighbours 3 Pm at 2.69–2.73 Å
S ×4 at 0.7676 0.2500 0.0149; neighbours 2 Mg at 2.64 Å, 3 Pm at 2.82–2.90 Å
Volume 169.6 Å³ per formula unit, formation energy -2.110 eV/atom